Crystal structures (computed, from a machine-learned potential, ±0.03 eV per atom)

Na6YNb3Si6O24
Space group P1 (No. 1), 40 atoms in the conventional cell
Cell: a = 8.959 Å, b = 8.966 Å, c = 9.005 Å, α = 60.14 °, β = 60.24 °, γ = 60.73 °
Na ×1 at 0.4936 0.9993 0.5152
Na ×1 at 0.9973 0.4958 0.0071
Na ×1 at 0.5766 0.7953 0.2422
Na ×1 at 0.3760 0.2463 0.7559
Na ×1 at 0.1333 0.2342 0.3804
Na ×1 at 0.8951 0.7552 0.5951
Y ×1 at 0.1357 0.0644 0.1461
Nb ×1 at 0.6434 0.5580 0.6530
Nb ×1 at 0.8592 0.9348 0.8539
Nb ×1 at 0.3591 0.4383 0.3431
Si ×1 at 0.9593 0.7318 0.2524
Si ×1 at 0.0372 0.2689 0.7360
Si ×1 at 0.5454 0.7615 0.9421
Si ×1 at 0.2507 0.7501 0.5464
Si ×1 at 0.4708 0.2475 0.0469
Si ×1 at 0.7417 0.2411 0.4718
O ×1 at 0.4164 0.7129 0.6004
O ×1 at 0.7269 0.7520 0.9538
O ×1 at 0.5663 0.2665 0.4395
O ×1 at 0.2868 0.2668 0.0418
O ×1 at 0.1334 0.5469 0.2900
O ×1 at 0.9795 0.8853 0.2745
O ×1 at 0.8880 0.4553 0.6624
O ×1 at 0.9794 0.1025 0.7663
O ×1 at 0.6013 0.7399 0.7507
O ×1 at 0.0642 0.7641 0.7189
O ×1 at 0.4396 0.2460 0.2416
O ×1 at 0.9170 0.2600 0.2970
O ×1 at 0.4811 0.5913 0.1275
O ×1 at 0.2499 0.9295 0.3710
O ×1 at 0.5423 0.4169 0.8907
O ×1 at 0.7768 0.0504 0.6415
O ×1 at 0.3855 0.9455 0.9541
O ×1 at 0.2847 0.5799 0.4940
O ×1 at 0.6370 0.0643 0.0064
O ×1 at 0.6726 0.3962 0.5568
O ×1 at 0.7613 0.7111 0.3984
O ×1 at 0.9517 0.7733 0.0571
O ×1 at 0.2318 0.2570 0.5717
O ×1 at 0.0520 0.2640 0.9063
Volume 515.8 Å³ per formula unit, formation energy -117.13 eV per formula unit

---

Na14Y3Nb5Si12O48
Space group P1 (No. 1), 246 atoms in the conventional cell
Cell: a = 9.072 Å, b = 15.745 Å, c = 21.907 Å, α = 90.46 °, β = 90.04 °, γ = 90.02 °
Na: neighbours 6 to 8 O at 2.22–3.05 Å
Y: neighbours 6 O at 2.12–2.32 Å
Nb: neighbours 6 O at 1.91–2.08 Å
Si: neighbours 4 O at 1.57–1.73 Å
O: neighbours 1 Si at 1.57–1.73 Å, 0 to 1 Nb at 1.91–2.08 Å, 1 to 3 Na at 2.22–3.05 Å, 0 to 1 Y at 2.12–2.32 Å
Volume 1043.0 Å³ per formula unit, formation energy -239.96 eV per formula unit

---

Na9ZnNb5Si9O36
Space group P1 (No. 1), 120 atoms in the conventional cell
Cell: a = 8.900 Å, b = 12.721 Å, c = 15.442 Å, α = 65.72 °, β = 73.50 °, γ = 89.81 °
Na: neighbours 6 to 9 O at 2.24–3.05 Å
Nb: neighbours 6 O at 1.86–2.09 Å
Zn: neighbours 6 O at 1.99–2.26 Å
Si: neighbours 4 O at 1.57–1.67 Å
O: neighbours 1 Si at 1.57–1.67 Å, 0 to 1 Nb at 1.86–2.09 Å, 0 to 3 Na at 2.24–3.05 Å, 0 to 1 Zn at 1.99–2.26 Å
Volume 757.5 Å³ per formula unit, formation energy -168.47 eV per formula unit

---

Na7ZnNb3Si6O24
Space group P3 (No. 143), 123 atoms in the conventional cell
Cell: a = 8.982 Å, c = 21.789 Å
Na ×3 at 0.6306 0.0183 0.2397
Na ×3 at 0.6228 0.6078 0.7425
Na ×3 at 0.3281 0.3451 0.5981
Na ×3 at 0.3265 0.9822 0.0996
Na ×3 at 0.9610 0.2771 0.4102
Na ×1 at 0.0000 0.0000 0.4956
Na ×1 at 0.0000 0.0000 0.0012
Na ×1 at 0.6667 0.3333 0.8292
Na ×1 at 0.6667 0.3333 0.3223
Na ×1 at 0.3333 0.6667 0.1644
Na ×1 at 0.3333 0.6667 0.6665
Nb ×1 at 0.0000 0.0000 0.8602
Nb ×1 at 0.0000 0.0000 0.6457
Nb ×1 at 0.0000 0.0000 0.1489
Nb ×1 at 0.6667 0.3333 0.9752
Nb ×1 at 0.6667 0.3333 0.4767
Nb ×1 at 0.3333 0.6667 0.0168
Nb ×1 at 0.3333 0.6667 0.5189
Nb ×1 at 0.3333 0.6667 0.3092
Nb ×1 at 0.3333 0.6667 0.8127
Zn ×1 at 0.0000 0.0000 0.3529
Zn ×1 at 0.6667 0.3333 0.6850
Zn ×1 at 0.6667 0.3333 0.1824
Si ×3 at 0.2902 0.9986 0.2555
Si ×3 at 0.2862 0.2918 0.7523
Si ×3 at 0.9621 0.3334 0.5838
Si ×3 at 0.9607 0.6267 0.0827
Si ×3 at 0.6272 0.6616 0.9149
Si ×3 at 0.6203 0.9619 0.4165
O ×3 at 0.2006 0.0039 0.3168
O ×3 at 0.1705 0.1821 0.8095
O ×3 at 0.8019 0.9656 0.6905
O ×3 at 0.8044 0.8372 0.1943
O ×3 at 0.8921 0.3875 0.6415
O ×3 at 0.8944 0.5061 0.1414
O ×3 at 0.4762 0.3158 0.0237
O ×3 at 0.4748 0.1555 0.5230
O ×3 at 0.5175 0.6687 0.9731
O ×3 at 0.4929 0.8615 0.4748
O ×3 at 0.1379 0.6409 0.3564
O ×3 at 0.1405 0.4882 0.8542
O ×3 at 0.0316 0.8288 0.4255
O ×3 at 0.0173 0.1855 0.9146
O ×3 at 0.9538 0.1479 0.5872
O ×3 at 0.9594 0.8080 0.0887
O ×3 at 0.7029 0.1677 0.7499
O ×3 at 0.6927 0.5273 0.2473
O ×3 at 0.6412 0.4911 0.9169
O ×3 at 0.6410 0.1530 0.4168
O ×3 at 0.3241 0.4868 0.0752
O ×3 at 0.3151 0.8345 0.5774
O ×3 at 0.3063 0.8226 0.2510
O ×3 at 0.3079 0.4837 0.7500
Volume 507.4 Å³ per formula unit, formation energy -112.94 eV per formula unit

---

Na3ZrNbSi3O12
Space group Cc (No. 9), 80 atoms in the conventional cell
Cell: a = 15.596 Å, b = 9.044 Å, c = 8.953 Å, β = 124.95 °
Na ×4 at 0.7544 0.7710 0.5112
Na ×4 at 0.4973 0.8860 0.2495
Na ×4 at 0.1790 0.0630 0.1155
Zr ×4 at 0.6045 0.7517 0.6411
Nb ×4 at 0.3956 0.7456 0.8523
Si ×4 at 0.4991 0.5438 0.2354
Si ×4 at 0.3552 0.1023 0.9511
Si ×4 at 0.6444 0.1087 0.5479
O ×4 at 0.6527 0.9324 0.5595
O ×4 at 0.3490 0.9213 0.9378
O ×4 at 0.4406 0.4233 0.2905
O ×4 at 0.0656 0.9511 0.1837
O ×4 at 0.2552 0.1669 0.7655
O ×4 at 0.7439 0.1920 0.7237
O ×4 at 0.3620 0.1419 0.1391
O ×4 at 0.6339 0.1586 0.3667
O ×4 at 0.4587 0.1600 0.9730
O ×4 at 0.5381 0.1733 0.5247
O ×4 at 0.5798 0.6486 0.4044
O ×4 at 0.4112 0.6462 0.0675
Volume 258.8 Å³ per formula unit, formation energy -59.88 eV per formula unit

---

Na3ZrNbSi3O12
Space group Cc (No. 9), 240 atoms in the conventional cell
Cell: a = 15.631 Å, b = 9.035 Å, c = 22.003 Å, β = 90.37 °
Na ×4 at 0.5083 0.4710 0.5014
Na ×4 at 0.6665 0.0072 0.1676
Na ×4 at 0.3351 0.0052 0.8346
Na ×4 at 0.8142 0.1807 0.7516
Na ×4 at 0.5024 0.1413 0.7512
Na ×4 at 0.3499 0.6806 0.4268
Na ×4 at 0.1688 0.1348 0.4169
Na ×4 at 0.5134 0.1913 0.0816
Na ×4 at 0.8353 0.1368 0.0856
Zr ×4 at 0.0014 0.9995 0.6451
Zr ×4 at 0.6644 0.0024 0.3114
Zr ×4 at 0.3345 0.9989 0.9785
Nb ×4 at 0.5019 0.4965 0.3540
Nb ×4 at 0.6669 0.9956 0.0214
Nb ×4 at 0.3317 0.9989 0.6880
Si ×4 at 0.3538 0.3502 0.7481
Si ×4 at 0.1485 0.8610 0.7539
Si ×4 at 0.4984 0.7950 0.7461
Si ×4 at 0.5203 0.8482 0.4151
Si ×4 at 0.8148 0.8549 0.4150
Si ×4 at 0.6631 0.2922 0.4175
Si ×4 at 0.1871 0.8553 0.0787
Si ×4 at 0.4826 0.8617 0.0881
Si ×4 at 0.3292 0.2965 0.0829
O ×4 at 0.8954 0.9148 0.6871
O ×4 at 0.5834 0.4063 0.7011
O ×4 at 0.5010 0.7044 0.6838
O ×4 at 0.1054 0.0810 0.3177
O ×4 at 0.4200 0.6113 0.3057
O ×4 at 0.4947 0.3288 0.3025
O ×4 at 0.5638 0.9021 0.3534
O ×4 at 0.7577 0.8852 0.3556
O ×4 at 0.6709 0.1806 0.3619
O ×4 at 0.7655 0.0703 0.9744
O ×4 at 0.5830 0.1068 0.9736
O ×4 at 0.6578 0.8162 0.9784
O ×4 at 0.2269 0.9117 0.0163
O ×4 at 0.4186 0.9063 0.0340
O ×4 at 0.3342 0.1972 0.0229
O ×4 at 0.4383 0.0716 0.6505
O ×4 at 0.2548 0.0987 0.6348
O ×4 at 0.3265 0.8136 0.6430
O ×4 at 0.4900 0.3148 0.5875
O ×4 at 0.0921 0.0814 0.5850
O ×4 at 0.4130 0.5986 0.5822
O ×4 at 0.5143 0.6671 0.4162
O ×4 at 0.9063 0.9408 0.4107
O ×4 at 0.5779 0.3941 0.4146
O ×4 at 0.6592 0.8162 0.2508
O ×4 at 0.7629 0.0697 0.2537
O ×4 at 0.5768 0.0915 0.2496
O ×4 at 0.6836 0.1748 0.0794
O ×4 at 0.5732 0.9486 0.0809
O ×4 at 0.7460 0.9051 0.0831
O ×4 at 0.3245 0.8210 0.9192
O ×4 at 0.4245 0.0892 0.9196
O ×4 at 0.2470 0.1053 0.9174
O ×4 at 0.3490 0.1703 0.7463
O ×4 at 0.2432 0.9340 0.7462
O ×4 at 0.4088 0.8878 0.7503
Volume 258.9 Å³ per formula unit, formation energy -59.87 eV per formula unit

---

Na3SmTi2Nb2O12
Space group P1 (No. 1), 20 atoms in the conventional cell
Cell: a = 5.413 Å, b = 5.486 Å, c = 7.700 Å, α = 90.00 °, β = 89.94 °, γ = 89.69 °
Na ×1 at 0.4922 0.5109 0.2516
Na ×1 at 0.0021 0.0017 0.2487
Na ×1 at 0.4889 0.4614 0.7494
Sm ×1 at 0.0053 0.9529 0.7494
Ti ×1 at 0.5016 0.9814 0.9922
Ti ×1 at 0.9846 0.4813 0.5019
Nb ×1 at 0.4984 0.9880 0.4889
Nb ×1 at 0.9887 0.4823 0.0126
O ×1 at 0.8018 0.8080 0.0174
O ×1 at 0.7124 0.3012 0.4655
O ×1 at 0.2059 0.2146 0.5404
O ×1 at 0.2877 0.7307 0.9518
O ×1 at 0.2068 0.2122 0.9599
O ×1 at 0.2863 0.7290 0.5488
O ×1 at 0.8042 0.8063 0.4818
O ×1 at 0.7079 0.2978 0.0381
O ×1 at 0.4418 0.9812 0.2480
O ×1 at 0.0697 0.5062 0.2524
O ×1 at 0.5803 0.0326 0.7522
O ×1 at 0.9333 0.5204 0.7488
Volume 228.7 Å³ per formula unit, formation energy -60.32 eV per formula unit

---

NaSrSnNbO6
Space group F-43m (No. 216), 40 atoms in the conventional cell
Cell: a = 7.967 Å
Na ×4 at 0.7500 0.7500 0.7500
Sr ×4 at 0.2500 0.7500 0.7500
Nb ×4 at 0.0000 0.0000 0.5000
Sn ×4 at 0.0000 0.5000 0.5000
O ×24 at 0.7462 0.5000 0.5000
Volume 126.4 Å³ per formula unit, formation energy -26.45 eV per formula unit
Same arrangement of atoms: BaCeEuWO6, NaSrDyFeO6, SrPrDyFeO6, BaInHfNbO6


Crystal structures (±5 kJ/mol per atom)

Na2Sr2Nb4O13
Space group Cm (No. 8), 42 atoms in the conventional cell
Cell: a = 12.868 Å, b = 7.397 Å, c = 7.484 Å, β = 125.58 °
Na ×4 at 0.2456 0.7761 0.2570
Sr ×2 at 0.5121 0.5000 0.7695
Sr ×2 at 0.5006 0.5000 0.2393
Nb ×4 at 0.7506 0.7502 0.7295
Nb ×2 at 0.4807 0.0000 0.2437
Nb ×2 at 0.5204 0.0000 0.7845
O ×2 at 0.8165 0.0000 0.8120
O ×2 at 0.4369 0.0000 0.4390
O ×4 at 0.6228 0.8103 0.4357
O ×4 at 0.6266 0.1909 0.8124
O ×2 at 0.6802 0.5000 0.6759
O ×2 at 0.0678 0.5000 0.0714
O ×4 at 0.3738 0.1958 0.0650
O ×4 at 0.3776 0.8056 0.6836
O ×2 at 0.1197 0.0000 0.1229
Volume 289.7 Å³ per formula unit, formation energy -5790 kJ/mol

---

Na3Sr7Ti7Nb3O30
Space group P1 (No. 1), 100 atoms in the conventional cell
Cell: a = 6.763 Å, b = 6.775 Å, c = 27.899 Å, α = 94.48 °, β = 94.80 °, γ = 109.35 °
Na: neighbours 8 to 12 O at 2.44–3.05 Å
Sr: neighbours 12 O at 2.52–3.08 Å
Ti: neighbours 6 O at 1.78–2.17 Å
Nb: neighbours 6 O at 1.89–2.08 Å
O: neighbours 0 to 2 Ti at 1.78–2.17 Å, 0 to 2 Na at 2.44–3.05 Å, 2 to 4 Sr at 2.52–3.08 Å, 0 to 2 Nb at 1.89–2.08 Å
Volume 597.1 Å³ per formula unit, formation energy -15615 kJ/mol

---

Na2Nb2W2O13
Space group Cm (No. 8), 38 atoms in the conventional cell
Cell: a = 12.656 Å, b = 7.250 Å, c = 7.424 Å, β = 125.74 °
Na ×2 at 0.0972 0.5000 0.3450
Na ×2 at 0.1497 0.5000 0.9009
Nb ×4 at 0.3773 0.2500 0.8449
W ×2 at 0.1524 0.0000 0.9243
W ×2 at 0.1032 0.0000 0.3744
O ×4 at 0.2526 0.8126 0.9407
O ×2 at 0.0670 0.0000 0.5719
O ×4 at 0.2466 0.1843 0.5546
O ×2 at 0.4473 0.0000 0.9472
O ×4 at 0.0097 0.1832 0.8185
O ×2 at 0.6912 0.5000 0.1964
O ×4 at 0.0032 0.8131 0.1910
O ×2 at 0.3086 0.5000 0.8101
O ×2 at 0.9545 0.5000 0.4804
Volume 276.4 Å³ per formula unit, formation energy -4046 kJ/mol

---

NaNbWO6
Space group P1 (No. 1), 18 atoms in the conventional cell
Cell: a = 7.244 Å, b = 7.280 Å, c = 7.285 Å, α = 61.60 °, β = 60.49 °, γ = 60.57 °
Na ×1 at 0.5176 0.9802 0.0055
Na ×1 at 0.4754 0.4961 0.5198
Nb ×1 at 0.9925 0.9703 0.5342
Nb ×1 at 0.4965 0.0238 0.4723
W ×1 at 0.9868 0.5200 0.4625
W ×1 at 0.0161 0.0376 0.9804
O ×1 at 0.3068 0.3180 0.4416
O ×1 at 0.9418 0.3065 0.4432
O ×1 at 0.9430 0.3154 0.8100
O ×1 at 0.9357 0.9381 0.8257
O ×1 at 0.3109 0.9438 0.8160
O ×1 at 0.3213 0.9231 0.4331
O ×1 at 0.6918 0.6831 0.5560
O ×1 at 0.0662 0.6746 0.5624
O ×1 at 0.0603 0.6901 0.1845
O ×1 at 0.0614 0.0572 0.1931
O ×1 at 0.6967 0.0571 0.1818
O ×1 at 0.6791 0.0647 0.5781
Volume 138.5 Å³ per formula unit, formation energy -2137 kJ/mol

---

Na5SrNbP4
Space group Cc (No. 9), 44 atoms in the conventional cell
Cell: a = 9.254 Å, b = 16.015 Å, c = 7.317 Å, β = 90.30 °
Na ×4 at 0.4935 0.9670 0.3847
Na ×4 at 0.2972 0.7681 0.3854
Na ×4 at 0.5057 0.3615 0.2221
Na ×4 at 0.2208 0.0685 0.2012
Na ×4 at 0.7820 0.0709 0.2302
Sr ×4 at 0.7030 0.7644 0.3903
Nb ×4 at 0.5031 0.1647 0.4978
P ×4 at 0.4978 0.6921 0.1035
P ×4 at 0.7134 0.9042 0.1091
P ×4 at 0.2864 0.9033 0.0940
P ×4 at 0.4971 0.1688 0.1715
Volume 271.1 Å³ per formula unit, formation energy -740 kJ/mol

---

NaNb2S4
Space group P3m1 (No. 156), 7 atoms in the conventional cell
Cell: a = 3.363 Å, c = 13.523 Å
Na ×1 at 0.3333 0.6667 0.0010
Nb ×1 at 0.0000 0.0000 0.2645
Nb ×1 at 0.3333 0.6667 0.7352
S ×1 at 0.6667 0.3333 0.1480
S ×1 at 0.6667 0.3333 0.8519
S ×1 at 0.6667 0.3333 0.6237
S ×1 at 0.6667 0.3333 0.3760
Volume 132.4 Å³ per formula unit, formation energy -871 kJ/mol

---

Na2Nb3S6
Space group R32 (No. 155), 66 atoms in the conventional cell
Cell: a = 5.813 Å, c = 43.036 Å
Na ×6 at 0.0000 0.0000 0.0836
Na ×6 at 0.3333 0.6667 0.0836
Nb ×6 at 0.6667 0.3333 0.0001
Nb ×3 at 0.0000 0.0000 0.0000
Nb ×9 at 0.6668 0.6667 0.1667
S ×18 at 0.3347 0.3335 0.0360
S ×18 at 0.3346 0.3333 0.1307
Volume 209.9 Å³ per formula unit, formation energy -1476 kJ/mol

---

NaNbS2
Space group P6_3/mmc (No. 194), 8 atoms in the conventional cell
Cell: a = 3.386 Å, c = 14.110 Å
Na ×2 at 0.0000 0.0000 0.0000
Nb ×2 at 0.0000 0.0000 0.2500
S ×4 at 0.3333 0.6667 0.1398
Volume 70.0 Å³ per formula unit, formation energy -548 kJ/mol